Crystal structures (computed, ±5 kJ/mol per atom)

Cu3Bi2S4Br
Space group P2_12_12_1 (No. 19), 40 atoms in the conventional cell
Cell: a = 4.040 Å, b = 10.343 Å, c = 20.807 Å
Cu ×4 at 0.1000 0.1289 0.8719; neighbours 3 S at 2.23–2.34 Å
Cu ×4 at 0.0300 0.5267 0.7853; neighbours 4 S at 2.31–2.37 Å
Cu ×4 at 0.6887 0.2335 0.7888; neighbours 2 S at 2.17 Å
Bi ×4 at 0.5095 0.8165 0.8771; neighbours 3 S at 2.57–2.69 Å, 2 Br at 3.10 Å
Bi ×4 at 0.5774 0.3905 0.9483; neighbours 5 S at 2.62–3.12 Å, 2 Br at 3.13–3.48 Å
S ×4 at 0.0097 0.9436 0.8201; neighbours 2 Cu at 2.23–2.36 Å, 2 Bi at 2.69 Å
S ×4 at 0.9954 0.3453 0.8546; neighbours 3 Cu at 2.18–2.37 Å, 2 Bi at 2.62–3.09 Å
S ×4 at 0.4981 0.1366 0.9536; neighbours 1 Cu at 2.34 Å, 3 Bi at 2.65–3.12 Å
S ×4 at 0.5277 0.6347 0.7929; neighbours 3 Cu at 2.17–2.32 Å, 1 Bi at 2.57 Å
Br ×4 at 0.0069 0.6420 0.9497; neighbours 4 Bi at 3.10–3.48 Å
Volume 217.4 Å³ per formula unit, formation energy -361 kJ/mol

NpF6
Space group Pnma (No. 62), 28 atoms in the conventional cell
Cell: a = 9.675 Å, b = 8.794 Å, c = 5.102 Å
Np ×4 at 0.1289 0.2500 0.4217; neighbours 6 F at 1.98 Å
F ×4 at 0.0110 0.2500 0.7387; neighbours 1 Np at 1.98 Å
F ×4 at 0.2476 0.2500 0.1045; neighbours 1 Np at 1.98 Å
F ×8 at 0.0102 0.0916 0.2630; neighbours 1 Np at 1.98 Å
F ×8 at 0.2471 0.0911 0.5793; neighbours 1 Np at 1.98 Å
Volume 108.5 Å³ per formula unit, formation energy -2063 kJ/mol

GaO2
Space group Fdd2 (No. 43), 48 atoms in the conventional cell
Cell: a = 6.785 Å, b = 7.420 Å, c = 9.107 Å
Ga ×16 at 0.2424 0.5436 0.7391; neighbours 6 O at 1.96–2.02 Å
O ×8 at 0.2500 0.7500 0.8738; neighbours 4 Ga at 1.96–1.98 Å
O ×8 at 0.2500 0.7500 0.5941; neighbours 4 Ga at 2.02 Å
O ×16 at 0.5838 0.9371 0.9019; neighbours 1 O at 1.47 Å, 2 Ga at 1.99 Å
Volume 28.7 Å³ per formula unit, formation energy -475 kJ/mol

CuBi2O4
Space group I4/mmm (No. 139), 14 atoms in the conventional cell
Cell: a = 3.913 Å, c = 12.302 Å
Cu ×2 at 0.5000 0.5000 0.5000; neighbours 4 O at 1.96 Å
Bi ×4 at 0.0000 0.0000 0.6476; neighbours 8 O at 2.33–2.67 Å
O ×4 at 0.5000 0.0000 0.7500; neighbours 4 Bi at 2.33 Å
O ×4 at 0.0000 0.5000 0.0000; neighbours 2 Cu at 1.96 Å, 4 Bi at 2.67 Å
Volume 94.2 Å³ per formula unit, formation energy -659 kJ/mol

BaSi2O9
Space group P2_1/c (No. 14), 48 atoms in the conventional cell
Cell: a = 7.866 Å, b = 5.280 Å, c = 17.486 Å, β = 115.05 °
Ba ×4 at 0.7563 0.3329 0.5185; neighbours 14 O at 2.63–3.54 Å
Si ×4 at 0.2428 0.1339 0.7920; neighbours 4 O at 1.59–1.65 Å
Si ×4 at 0.1518 0.8662 0.1932; neighbours 4 O at 1.57–1.64 Å
O ×4 at 0.2696 0.3937 0.7510; neighbours 2 Si at 1.60–1.64 Å
O ×4 at 0.2611 0.6069 0.2391; neighbours 2 Si at 1.61–1.64 Å
O ×4 at 0.4091 0.0848 0.8880; neighbours 1 O at 1.51 Å, 1 Si at 1.65 Å, 2 Ba at 2.75–2.82 Å
O ×4 at 0.1146 0.8865 0.0978; neighbours 1 Si at 1.57 Å, 2 Ba at 2.64–2.96 Å
O ×4 at 0.0455 0.1241 0.7973; neighbours 2 Si at 1.59–1.63 Å, 1 Ba at 3.30 Å
O ×4 at 0.3766 0.2570 0.9493; neighbours 1 O at 1.51 Å, 3 Ba at 2.63–3.34 Å
O ×4 at 0.1369 0.0998 0.5597; neighbours 1 O at 1.27 Å, 3 Ba at 2.96–3.54 Å
O ×4 at 0.5649 0.9339 0.3918; neighbours 1 O at 1.26 Å, 1 Ba at 2.96 Å
O ×4 at 0.2975 0.3269 0.1136; neighbours 2 O at 1.26–1.27 Å, 2 Ba at 3.39–3.44 Å
Volume 164.5 Å³ per formula unit, formation energy -2247 kJ/mol

Mg6HfCu
Space group Amm2 (No. 38), 16 atoms in the conventional cell
Cell: a = 4.851 Å, b = 5.937 Å, c = 11.363 Å
Hf ×2 at 0.0000 0.5000 0.1835; neighbours 10 Mg at 2.97–3.23 Å, 2 Cu at 3.00 Å
Mg ×4 at 0.0000 0.2513 0.4317; neighbours 1 Cu at 2.86 Å, 8 Mg at 2.95–3.18 Å, 2 Hf at 3.18–3.23 Å
Mg ×4 at 0.5000 0.7482 0.0822; neighbours 2 Cu at 2.95 Å, 8 Mg at 2.95–3.47 Å, 2 Hf at 3.06 Å
Mg ×2 at 0.5000 0.0000 0.3061; neighbours 10 Mg at 2.95–3.47 Å, 2 Cu at 3.02 Å
Mg ×2 at 0.5000 0.5000 0.3348; neighbours 2 Hf at 2.97 Å, 10 Mg at 2.99–3.23 Å
Cu ×2 at 0.0000 0.0000 0.1477; neighbours 8 Mg at 2.86–3.02 Å, 2 Hf at 3.00 Å
Volume 163.6 Å³ per formula unit, formation energy 99 kJ/mol

Mg44Ir7
Space group F-43m (No. 216), 408 atoms in the conventional cell
Cell: a = 19.963 Å
Mg ×48 at 0.9802 0.8059 0.1941
Mg ×48 at 0.9479 0.8382 0.0521
Mg ×24 at 0.6443 0.2500 0.7500
Mg ×48 at 0.8923 0.8923 0.2846
Mg ×16 at 0.5606 0.9394 0.5606
Mg ×48 at 0.5976 0.7807 0.5976
Mg ×16 at 0.5517 0.5517 0.5517
Mg ×24 at 0.8210 0.0000 0.5000
Mg ×16 at 0.8036 0.6964 0.6964
Mg ×48 at 0.6571 0.9790 0.8429
Mg ×16 at 0.6678 0.8322 0.8322
Ir ×24 at 0.7500 0.9146 0.7500
Ir ×16 at 0.9161 0.0839 0.5839
Ir ×16 at 0.8485 0.8485 0.1515
Volume 994.5 Å³ per formula unit, formation energy -872 kJ/mol

MgSi
Space group P1 (No. 1), 24 atoms in the conventional cell
Cell: a = 5.525 Å, b = 5.973 Å, c = 13.819 Å, α = 98.83 °, β = 94.85 °, γ = 90.38 °
Mg ×1 at 0.7879 0.1168 0.9948; neighbours 6 Si at 2.66–2.95 Å, 6 Mg at 2.99–3.50 Å
Mg ×1 at 0.9199 0.1438 0.6567; neighbours 6 Si at 2.70–2.95 Å, 4 Mg at 2.94–3.08 Å
Mg ×1 at 0.0606 0.9331 0.3145; neighbours 5 Si at 2.71–2.99 Å, 5 Mg at 3.04–3.46 Å
Mg ×1 at 0.5989 0.6151 0.9844; neighbours 6 Si at 2.71–2.97 Å, 6 Mg at 3.02–3.41 Å
Mg ×1 at 0.7902 0.6418 0.6528; neighbours 7 Si at 2.72–3.13 Å, 4 Mg at 3.00–3.07 Å
Mg ×1 at 0.4709 0.4217 0.3158; neighbours 5 Si at 2.69–3.01 Å, 5 Mg at 3.02–3.46 Å
Mg ×1 at 0.0655 0.6992 0.8531; neighbours 6 Si at 2.81–2.93 Å, 6 Mg at 3.01–3.41 Å
Mg ×1 at 0.2433 0.2243 0.5070; neighbours 6 Si at 2.75–2.96 Å, 5 Mg at 2.94–3.38 Å
Mg ×1 at 0.9448 0.4035 0.1873; neighbours 5 Si at 2.67–3.02 Å, 4 Mg at 2.99–3.40 Å
Mg ×1 at 0.2380 0.1974 0.8535; neighbours 6 Si at 2.76–2.89 Å, 5 Mg at 3.08–3.38 Å
Mg ×1 at 0.3833 0.7234 0.5056; neighbours 6 Si at 2.72–2.97 Å, 5 Mg at 3.00–3.46 Å
Mg ×1 at 0.5370 0.8881 0.1832; neighbours 5 Si at 2.67–3.05 Å, 5 Mg at 3.02–3.50 Å
Si ×1 at 0.2999 0.9811 0.0178; neighbours 2 Si at 2.41–2.51 Å, 6 Mg at 2.67–2.95 Å
Si ×1 at 0.3268 0.8563 0.6991; neighbours 2 Si at 2.40 Å, 5 Mg at 2.72–2.95 Å
Si ×1 at 0.5623 0.9812 0.3795; neighbours 2 Si at 2.41–2.51 Å, 6 Mg at 2.68–2.97 Å
Si ×1 at 0.1113 0.4789 0.0189; neighbours 2 Si at 2.42–2.47 Å, 6 Mg at 2.67–2.97 Å
Si ×1 at 0.3091 0.4529 0.6963; neighbours 2 Si at 2.40 Å, 6 Mg at 2.75–3.13 Å
Si ×1 at 0.0018 0.4866 0.3840; neighbours 2 Si at 2.40–2.53 Å, 6 Mg at 2.68–3.01 Å
Si ×1 at 0.6653 0.3923 0.8024; neighbours 2 Si at 2.42 Å, 5 Mg at 2.71–2.85 Å
Si ×1 at 0.8852 0.8545 0.4850; neighbours 2 Si at 2.41–2.53 Å, 6 Mg at 2.70–2.93 Å
Si ×1 at 0.4477 0.3492 0.1184; neighbours 2 Si at 2.42–2.51 Å, 6 Mg at 2.69–3.05 Å
Si ×1 at 0.6899 0.9874 0.8025; neighbours 2 Si at 2.41 Å, 5 Mg at 2.66–2.89 Å
Si ×1 at 0.7232 0.3402 0.4841; neighbours 2 Si at 2.40–2.51 Å, 6 Mg at 2.72–2.97 Å
Si ×1 at 0.0070 0.8434 0.1158; neighbours 2 Si at 2.41–2.47 Å, 6 Mg at 2.71–2.99 Å
Volume 37.4 Å³ per formula unit, formation energy 10 kJ/mol


Crystal structure (±0.7 kcal/mol per atom)

### Li5Ni5V2O12
Space group C2 (No. 5), 48 atoms in the conventional cell
Cell: a = 4.936 Å, b = 8.823 Å, c = 9.632 Å, β = 101.22 °
Li ×4 at 0.7444 0.4219 0.2537; neighbours 6 O at 1.99–2.17 Å
Li ×4 at 0.2472 0.0781 0.7463; neighbours 6 O at 1.98–2.20 Å
Li ×2 at 0.5000 0.4199 0.5000; neighbours 6 O at 2.03–2.10 Å
V ×2 at 0.0000 0.2524 0.5000; neighbours 6 O at 1.88–1.93 Å
V ×2 at 0.5000 0.2502 0.0000; neighbours 6 O at 1.89–1.98 Å
Ni ×2 at 0.0000 0.0807 0.0000; neighbours 6 O at 2.02–2.08 Å
Ni ×4 at 0.7455 0.2509 0.7463; neighbours 6 O at 2.04–2.15 Å
Ni ×2 at 0.0000 0.4206 0.0000; neighbours 6 O at 2.02–2.07 Å
Ni ×2 at 0.5000 0.0795 0.5000; neighbours 6 O at 2.01–2.06 Å
O ×4 at 0.8824 0.0977 0.6176; neighbours 1 V at 1.93 Å, 3 Li at 1.98–2.15 Å, 2 Ni at 2.01–2.04 Å
O ×4 at 0.8565 0.2508 0.1151; neighbours 1 V at 1.89 Å, 3 Ni at 2.07–2.15 Å, 2 Li at 2.15 Å
O ×4 at 0.8889 0.4017 0.6161; neighbours 1 V at 1.88 Å, 3 Li at 2.00–2.20 Å, 2 Ni at 2.05 Å
O ×4 at 0.3824 0.0934 0.1216; neighbours 1 V at 1.97 Å, 2 Li at 2.02–2.17 Å, 3 Ni at 2.02–2.07 Å
O ×4 at 0.3533 0.2458 0.6149; neighbours 1 V at 1.88 Å, 2 Ni at 2.05–2.10 Å, 3 Li at 2.08–2.12 Å
O ×4 at 0.3820 0.4079 0.1218; neighbours 1 V at 1.98 Å, 2 Li at 1.99–2.14 Å, 3 Ni at 2.02–2.08 Å
Volume 205.7 Å³ per formula unit, formation energy -1064 kcal/mol